# Ag3CuS2 polymorphs (computed, ±7 meV/atom)

A) I4_1/amd, 105.0 Å³ per formula unit, relative energy 2 meV/atom; a = 8.166 Å, c = 12.601 Å; origin choice 2
   Cu (0.000, 0.250, 0.222): 2 S at 2.17 Å
   Ag (0.686, 0.436, 0.125): 4 S at 2.56–2.91 Å
   Ag (0.000, 0.500, 0.000): 6 S at 2.78–2.82 Å
   S (0.234, 0.750, 0.030): 1 Cu at 2.17 Å, 7 Ag at 2.56–2.91 Å

B) I4_1/a, 109.9 Å³ per formula unit, relative energy 0 meV/atom; a = 8.874 Å, c = 11.161 Å; origin choice 2
   Cu (0.000, 0.250, 0.278): 2 S at 2.18 Å
   Ag (0.762, 0.601, 0.840): 3 S at 2.53–2.69 Å
   Ag (0.250, 0.250, 0.750): 4 S at 2.46–3.10 Å
   S (0.985, 0.505, 0.720): 1 Cu at 2.18 Å, 5 Ag at 2.46–3.10 Å

# Relaxed crystal structures (±1.2 kcal/mol per atom)

### Ag4Cu3YO12
Space group Im-3 (No. 204), 40 atoms in the conventional cell
Cell: a = 7.610 Å
Y ×2; neighbours 12 O at 2.65 Å
Cu ×6; neighbours 4 O at 1.88 Å
Ag ×8; neighbours 6 O at 2.08 Å
O ×24; neighbours 1 Cu at 1.88 Å, 2 Ag at 2.08 Å, 1 Y at 2.65 Å
Volume 220.4 Å³ per formula unit, formation energy -255 kcal/mol

### AgCu2PS4
Space group Pmn2_1 (No. 31), 16 atoms in the conventional cell
Cell: a = 7.632 Å, b = 6.256 Å, c = 6.176 Å
Cu ×4; neighbours 4 S at 2.29–2.34 Å
Ag ×2; neighbours 4 S at 2.51–2.57 Å
P ×2; neighbours 4 S at 2.06 Å
S ×4; neighbours 1 P at 2.06 Å, 2 Cu at 2.30–2.34 Å, 1 Ag at 2.57 Å
S ×2; neighbours 1 P at 2.06 Å, 2 Cu at 2.29 Å, 1 Ag at 2.54 Å
S ×2; neighbours 1 P at 2.06 Å, 2 Cu at 2.29 Å, 1 Ag at 2.51 Å
Volume 147.4 Å³ per formula unit, formation energy -69 kcal/mol

### Ag3CuS2
Space group I4_1/a (No. 88), 48 atoms in the conventional cell
Cell: a = 8.874 Å, c = 11.161 Å
Cu ×8; neighbours 2 S at 2.18 Å
Ag ×16; neighbours 3 S at 2.53–2.69 Å
Ag ×8; neighbours 4 S at 2.46–3.10 Å
S ×16; neighbours 1 Cu at 2.18 Å, 5 Ag at 2.46–3.10 Å
Volume 109.9 Å³ per formula unit, formation energy -21 kcal/mol

### Sc2CuAg
Space group P4/mmm (No. 123), 4 atoms in the conventional cell
Cell: a = 4.705 Å, c = 3.332 Å
Sc ×2; neighbours 4 Cu at 2.88 Å, 4 Ag at 2.88 Å, 6 Sc at 3.33 Å
Cu ×1; neighbours 8 Sc at 2.88 Å, 4 Ag at 3.33 Å
Ag ×1; neighbours 8 Sc at 2.88 Å, 4 Cu at 3.33 Å, 2 Ag at 3.33 Å
Volume 73.8 Å³ per formula unit, formation energy -21 kcal/mol

# AgCuF3 polymorphs (±3 kJ/mol)

A) P-1, 61.8 Å³ per formula unit, energy above the lowest 0.0 kJ/mol
   Cu: 6 F at 1.88–2.26 Å
   Ag: 4 to 6 F at 2.37–2.62 Å
   F: 2 Cu at 1.88–2.26 Å, 1 to 2 Ag at 2.37–2.62 Å

B) P2_1/c, 61.7 Å³ per formula unit, energy above the lowest 0.2 kJ/mol
   Cu: 6 F at 1.88–2.25 Å
   Ag: 4 F at 2.42–2.61 Å
   F: 2 Cu at 1.88–2.25 Å, 1 to 2 Ag at 2.42–2.61 Å

C) P4/mmm, 62.2 Å³ per formula unit, energy above the lowest 26.2 kJ/mol
   Cu: 6 F at 1.90–2.15 Å
   F: 2 Cu at 1.90–2.15 Å

D) P-1, 62.0 Å³ per formula unit, energy above the lowest 0.5 kJ/mol
   Cu: 6 F at 1.88–2.26 Å
   Ag: 5 F at 2.36–2.60 Å
   F: 2 Cu at 1.88–2.26 Å, 1 to 2 Ag at 2.36–2.60 Å

# AgCuS polymorphs (±1.9 kJ/mol)

A) Pnma, 52.0 Å³ per formula unit, energy above the lowest 0.0 kJ/mol; a = 7.862 Å, b = 4.043 Å, c = 6.537 Å
   Cu (0.244, 0.250, 0.321): 3 S at 2.25–2.33 Å
   Ag (0.986, 0.750, 0.321): 4 S at 2.47–3.20 Å
   S (0.776, 0.750, 0.034): 3 Cu at 2.25–2.33 Å, 4 Ag at 2.47–3.20 Å
B) Cmcm, 53.8 Å³ per formula unit, energy above the lowest 0.3 kJ/mol; a = 4.033 Å, b = 6.667 Å, c = 7.998 Å
   Cu (0.500, 0.056, 0.750): 3 S at 2.26–2.32 Å
   Ag (0.500, 0.500, 0.000): 2 S at 2.43 Å
   S (0.500, 0.292, 0.250): 3 Cu at 2.26–2.32 Å, 2 Ag at 2.43 Å
C) P4/nmm, 46.9 Å³ per formula unit, energy above the lowest 5.8 kJ/mol; a = 3.901 Å, c = 6.167 Å; origin choice 2
   Cu (0.750, 0.250, 0.000): 4 S at 2.43 Å
   Ag (0.750, 0.750, 0.653): 5 S at 2.58–2.84 Å
   S (0.750, 0.750, 0.235): 4 Cu at 2.43 Å, 5 Ag at 2.58–2.84 Å

# Ag2MgCu4P2S8 polymorphs (±7 meV/atom)

A) P1, 335.8 Å³ per formula unit, relative energy 0 meV/atom; a = 6.073 Å, b = 7.071 Å, c = 8.422 Å, α = 70.6 °, β = 79.9 °, γ = 88.4 °
   Mg: 5 S at 2.41–2.91 Å
   Cu: 2 to 4 S at 2.14–2.40 Å
   Ag: 0 to 1 P at 2.48 Å, 3 to 5 S at 2.53–3.21 Å
   P: 3 to 4 S at 2.04–2.13 Å, 0 to 1 Ag at 2.48 Å
   S: 0 to 1 P at 2.04–2.13 Å, 0 to 2 Cu at 2.14–2.40 Å, 0 to 2 Ag at 2.53–3.21 Å, 0 to 1 Mg at 2.41–2.91 Å

B) Pm, 326.3 Å³ per formula unit, relative energy 8 meV/atom; a = 6.090 Å, b = 7.350 Å, c = 7.295 Å, β = 92.1 °
   Mg: 6 S at 2.36–2.74 Å
   Cu: 3 to 4 S at 2.26–2.45 Å
   Ag: 4 S at 2.47–2.87 Å
   P: 3 to 4 S at 2.05–2.17 Å
   S: 0 to 1 P at 2.05–2.17 Å, 1 to 2 Cu at 2.26–2.45 Å, 1 Ag at 2.47–2.87 Å, 0 to 1 Mg at 2.36–2.74 Å

# Relaxed crystal structures (±0.05 eV per atom)

Cu3AgIn4Te8
Space group P1 (No. 1), 16 atoms in the conventional cell
Cell: a = 6.236 Å, b = 7.636 Å, c = 11.670 Å, α = 77.37 °, β = 74.51 °, γ = 65.91 °
In ×1 at 0.2510 0.3706 0.1290; neighbours 4 Te at 2.77 Å
In ×1 at 0.2490 0.8795 0.6210; neighbours 4 Te at 2.77 Å
In ×1 at 0.5013 0.2507 0.7467; neighbours 4 Te at 2.78 Å
In ×1 at 0.4983 0.7492 0.2534; neighbours 4 Te at 2.78 Å
Cu ×1 at 0.7493 0.1241 0.3757; neighbours 4 Te at 2.59 Å
Cu ×1 at 0.9943 0.0010 0.0055; neighbours 4 Te at 2.58 Å
Cu ×1 at 0.0050 0.4990 0.4946; neighbours 4 Te at 2.59 Å
Ag ×1 at 0.7507 0.6259 0.8742; neighbours 4 Te at 2.75 Å
Te ×1 at 0.3578 0.7017 0.0589; neighbours 1 Cu at 2.58 Å, 1 Ag at 2.75 Å, 2 In at 2.77 Å
Te ×1 at 0.3753 0.2027 0.5469; neighbours 2 Cu at 2.59 Å, 2 In at 2.78 Å
Te ×1 at 0.8728 0.4213 0.3258; neighbours 2 Cu at 2.59 Å, 2 In at 2.78 Å
Te ×1 at 0.8846 0.9400 0.8231; neighbours 1 Cu at 2.58 Å, 1 Ag at 2.75 Å, 2 In at 2.77 Å
Te ×1 at 0.1182 0.2975 0.9409; neighbours 1 Cu at 2.58 Å, 1 Ag at 2.75 Å, 2 In at 2.77 Å
Te ×1 at 0.0941 0.8136 0.4377; neighbours 2 Cu at 2.59 Å, 2 In at 2.78 Å
Te ×1 at 0.6478 0.5628 0.6758; neighbours 1 Cu at 2.59 Å, 1 Ag at 2.75 Å, 2 In at 2.78 Å
Te ×1 at 0.6505 0.0604 0.1908; neighbours 2 Cu at 2.58 Å, 2 In at 2.78 Å
Volume 485.0 Å³ per formula unit, formation energy -5.81 eV per formula unit

Li2CuAg
Space group C2/m (No. 12), 8 atoms in the conventional cell
Cell: a = 8.985 Å, b = 2.812 Å, c = 4.689 Å, β = 102.35 °
Li ×4 at 0.7546 0.5000 0.2562; neighbours 3 Cu at 2.66–2.77 Å, 6 Li at 2.70–2.81 Å, 3 Ag at 2.73 Å
Cu ×2 at 0.0000 0.0000 0.5000; neighbours 6 Li at 2.66–2.77 Å, 4 Ag at 2.73 Å, 2 Cu at 2.81 Å
Ag ×2 at 0.5000 0.0000 0.0000; neighbours 6 Li at 2.73 Å, 4 Cu at 2.73 Å, 2 Ag at 2.81 Å
Volume 57.9 Å³ per formula unit, formation energy -0.04 eV per formula unit

LiCuAg2
Space group P4/mmm (No. 123), 4 atoms in the conventional cell
Cell: a = 4.345 Å, c = 3.086 Å
Li ×1 at 0.0000 0.0000 0.5000; neighbours 8 Ag at 2.66 Å, 4 Cu at 3.07 Å, 2 Li at 3.09 Å
Cu ×1 at 0.5000 0.5000 0.5000; neighbours 8 Ag at 2.66 Å, 4 Li at 3.07 Å, 2 Cu at 3.09 Å
Ag ×2 at 0.0000 0.5000 0.0000; neighbours 4 Cu at 2.66 Å, 4 Li at 2.66 Å, 6 Ag at 3.07 Å
Volume 58.2 Å³ per formula unit, formation energy -0.17 eV per formula unit
Same arrangement of atoms: FeRh2In, Nb2MoFe, ScMnAu2, TaTc2Sn

Mg2CuAg
Space group Fm-3m (No. 225), 16 atoms in the conventional cell
Cell: a = 6.430 Å
Mg ×8 at 0.2500 0.2500 0.7500; neighbours 4 Cu at 2.78 Å, 4 Ag at 2.78 Å, 6 Mg at 3.21 Å
Cu ×4 at 0.0000 0.0000 0.5000; neighbours 8 Mg at 2.78 Å, 6 Ag at 3.21 Å
Ag ×4 at 0.0000 0.0000 0.0000; neighbours 8 Mg at 2.78 Å, 6 Cu at 3.21 Å
Volume 66.4 Å³ per formula unit, formation energy -0.51 eV per formula unit
Same arrangement of atoms: Fe2CoGe, CsRb2Bi, V2TcRe, TiVRe2

# AgCuO2 polymorphs (±0.6 kcal/mol)

1) C2/m, 46.8 Å³ per formula unit, relative energy 0.0 kcal/mol
   Cu: 4 O at 1.85 Å
   Ag: 2 O at 2.16 Å
   O: 2 Cu at 1.85 Å, 1 Ag at 2.16 Å
2) Pmmm, 50.0 Å³ per formula unit, relative energy 3.4 kcal/mol
   Cu: 4 O at 1.90 Å
   Ag: 4 O at 2.17 Å
   O: 2 Cu at 1.90 Å, 2 Ag at 2.17 Å

# Isostructural LCu4Ag, L = Nd, Sm, Tb, Dy and Yb, F-43m (No. 216) (±0.05 eV/atom)

{"compound": "NdCu4Ag", "a (Å)": "7.182", "volume per formula unit (Å³)": "92.6", "L–Cu distance (Å)": "2.98", "energy of formation (eV/atom)": "-0.195"}
{"compound": "SmCu4Ag", "a (Å)": "7.150", "volume per formula unit (Å³)": "91.4", "L–Cu distance (Å)": "2.97", "energy of formation (eV/atom)": "-0.207"}
{"compound": "TbCu4Ag", "a (Å)": "7.107", "volume per formula unit (Å³)": "89.7", "L–Cu distance (Å)": "2.95", "energy of formation (eV/atom)": "-0.219"}
{"compound": "DyCu4Ag", "a (Å)": "7.093", "volume per formula unit (Å³)": "89.2", "L–Cu distance (Å)": "2.94", "energy of formation (eV/atom)": "-0.228"}
{"compound": "YbCu4Ag", "a (Å)": "7.088", "volume per formula unit (Å³)": "89.0", "L–Cu distance (Å)": "2.94", "energy of formation (eV/atom)": "-0.146"}